## Relaxed crystal structures (calculated, from a machine-learned potential, ±5 kJ/mol per atom)

SmPdGa
Space group Pnma (No. 62), 12 atoms in the conventional cell
Cell: a = 6.986 Å, b = 4.466 Å, c = 7.611 Å
Sm ×4 at 0.5216 0.7500 0.1951; neighbours 6 Pd at 2.89–3.49 Å, 6 Ga at 3.07–3.24 Å, 6 Sm at 3.59–4.47 Å
Ga ×4 at 0.1695 0.7500 0.9245; neighbours 4 Pd at 2.61–2.69 Å, 6 Sm at 3.07–3.24 Å
Pd ×4 at 0.7847 0.7500 0.9014; neighbours 4 Ga at 2.61–2.69 Å, 6 Sm at 2.89–3.49 Å
Volume 59.4 Å³ per formula unit, formation energy −274 kJ/mol

---

PrEuCrZrO6
Space group F-43m (No. 216), 40 atoms in the conventional cell
Cell: a = 7.937 Å
Pr ×4 at 0.7500 0.7500 0.2500; neighbours 12 O at 2.81 Å
Eu ×4 at 0.7500 0.2500 0.2500; neighbours 12 O at 2.81 Å
Zr ×4 at 0.5000 0.0000 0.0000; neighbours 6 O at 2.04 Å
Cr ×4 at 0.0000 0.5000 0.5000; neighbours 6 O at 1.93 Å
O ×24 at 0.7436 0.0000 0.5000; neighbours 1 Cr at 1.93 Å, 1 Zr at 2.04 Å, 2 Pr at 2.81 Å, 2 Eu at 2.81 Å
Volume 125.0 Å³ per formula unit, formation energy −3167 kJ/mol

---

K2Pb2Si2O
Space group P6/mmm (No. 191), 7 atoms in the conventional cell
Cell: a = 5.451 Å, c = 6.636 Å
K ×2 at 0.3333 0.6667 0.5000; neighbours 3 O at 3.15 Å, 2 Pb at 3.32 Å
Si ×2 at 0.0000 0.0000 0.7674; neighbours 1 O at 1.77 Å
Pb ×2 at 0.3333 0.6667 0.0000; neighbours 3 Pb at 3.15 Å, 2 K at 3.32 Å
O ×1 at 0.0000 0.0000 0.5000; neighbours 2 Si at 1.77 Å, 6 K at 3.15 Å
Volume 170.8 Å³ per formula unit, formation energy −118 kJ/mol

---

CsBa3
Space group Pm-3m (No. 221), 4 atoms in the conventional cell
Cell: a = 6.568 Å
Cs ×1 at 0.0000 0.0000 0.0000; neighbours 12 Ba at 4.64 Å
Ba ×3 at 0.0000 0.5000 0.5000; neighbours 8 Ba at 4.64 Å, 4 Cs at 4.64 Å
Volume 283.3 Å³ per formula unit, formation energy 61 kJ/mol

---

Li2NiH12S2O14
Space group P2_1/c (No. 14), 62 atoms in the conventional cell
Cell: a = 5.348 Å, b = 12.641 Å, c = 8.337 Å, β = 101.78 °
Li ×4 at 0.6836 0.3957 0.3487; neighbours 4 O at 1.95–2.17 Å
Ni ×2 at 0.0000 0.0000 0.5000; neighbours 6 O at 2.01–2.15 Å
H ×4 at 0.1144 0.8130 0.3989; neighbours 1 O at 0.97 Å
H ×4 at 0.6624 0.8466 0.4643; neighbours 1 O at 0.98 Å
H ×4 at 0.3553 0.0763 0.3893; neighbours 1 O at 0.97 Å
H ×4 at 0.0706 0.3715 0.2414; neighbours 1 O at 0.99 Å
H ×4 at 0.1033 0.6104 0.2800; neighbours 1 O at 0.97 Å
H ×4 at 0.6478 0.0678 0.2604; neighbours 1 O at 0.97 Å
S ×4 at 0.7470 0.6398 0.4452; neighbours 4 O at 1.46–1.49 Å
O ×4 at 0.3304 0.3844 0.3991; neighbours 1 S at 1.47 Å, 1 Li at 2.02 Å
O ×4 at 0.6743 0.9211 0.4997; neighbours 2 H at 0.97 Å, 1 Ni at 2.01 Å
O ×4 at 0.0912 0.8794 0.3391; neighbours 2 H at 0.97 Å, 1 Ni at 2.15 Å, 1 Li at 2.17 Å
O ×4 at 0.6163 0.7338 0.3688; neighbours 1 S at 1.46 Å
O ×4 at 0.0281 0.6551 0.4755; neighbours 1 S at 1.48 Å, 1 Li at 2.00 Å
O ×4 at 0.8197 0.0904 0.3117; neighbours 2 H at 0.97 Å, 1 Ni at 2.02 Å
O ×4 at 0.6797 0.5495 0.3301; neighbours 1 S at 1.49 Å, 1 Li at 1.95 Å
Volume 275.9 Å³ per formula unit, formation energy −4271 kJ/mol

---

AlW2ReO8
Space group P-1 (No. 2), 24 atoms in the conventional cell
Cell: a = 4.940 Å, b = 5.509 Å, c = 9.130 Å, α = 88.32 °, β = 87.56 °, γ = 87.19 °
Al ×2 at 0.2367 0.6524 0.2452; neighbours 6 O at 1.86–2.01 Å
Re ×2 at 0.7602 0.3678 0.2537; neighbours 6 O at 1.95–2.02 Å
W ×2 at 0.2844 0.1328 0.5029; neighbours 6 O at 1.91–2.09 Å, 1 W at 2.52 Å
W ×2 at 0.2806 0.1294 0.0051; neighbours 6 O at 1.94–2.12 Å, 1 W at 2.54 Å
O ×2 at 0.1097 0.3859 0.1394; neighbours 1 Al at 1.93 Å, 1 Re at 1.98 Å, 1 W at 2.03 Å
O ×2 at 0.4028 0.3840 0.3706; neighbours 1 W at 1.91 Å, 1 Al at 2.01 Å, 1 Re at 2.02 Å
O ×2 at 0.0747 0.8794 0.6087; neighbours 2 W at 1.98–2.09 Å, 1 Re at 1.99 Å
O ×2 at 0.4044 0.8631 0.8696; neighbours 1 Re at 1.95 Å, 2 W at 1.97–2.00 Å
O ×2 at 0.5741 0.6329 0.1342; neighbours 1 Al at 1.91 Å, 1 W at 1.94 Å, 1 Re at 2.01 Å
O ×2 at 0.9185 0.6327 0.3608; neighbours 1 Al at 1.86 Å, 1 Re at 1.99 Å, 1 W at 2.02 Å
O ×2 at 0.0796 0.8783 0.1128; neighbours 1 Al at 1.87 Å, 2 W at 1.96–2.12 Å
O ×2 at 0.4054 0.8659 0.3664; neighbours 1 Al at 1.88 Å, 2 W at 1.98–2.01 Å
Volume 123.9 Å³ per formula unit, formation energy −2490 kJ/mol